## Polymorphs of NaVS2 (computed, ±0.6 kcal/mol)

A) R3m, 71.9 Å³ per formula unit, energy above the lowest 2.0 kcal/mol; a = 3.537 Å, c = 19.912 Å
   Na (0.333, 0.667, 0.833): 6 S at 2.81–2.85 Å
   V (0.000, 0.000, 0.998): 6 S at 2.45 Å
   S (0.667, 0.333, 0.930): 3 V at 2.45 Å, 3 Na at 2.81 Å
   S (0.667, 0.333, 0.733): 3 V at 2.46 Å, 3 Na at 2.85 Å

B) P-3m1, 71.5 Å³ per formula unit, energy above the lowest 1.0 kcal/mol; a = 3.529 Å, c = 6.627 Å
   Na (0.000, 0.000, 0.500): 6 S at 2.82 Å
   V (0.000, 0.000, 0.000): 6 S at 2.45 Å
   S (0.667, 0.333, 0.794): 3 V at 2.45 Å, 3 Na at 2.82 Å

C) R-3m, 71.2 Å³ per formula unit, energy above the lowest 0.0 kcal/mol; a = 3.560 Å, c = 19.454 Å
   Na (0.667, 0.333, 0.833): 6 S at 2.80 Å
   V (0.000, 0.000, 0.000): 6 S at 2.46 Å
   S (0.000, 0.000, 0.736): 3 V at 2.46 Å, 3 Na at 2.80 Å